## Crystal structures (computed, machine-learned potential, ±0.03 eV/atom)

### Sm2Te5
Space group Cmcm (No. 63), 28 atoms in the conventional cell
Cell: a = 4.353 Å, b = 43.505 Å, c = 4.354 Å
Sm ×4; neighbours 9 Te at 3.21–3.30 Å, 4 Sm at 4.35 Å
Sm ×4; neighbours 9 Te at 3.17–3.32 Å, 4 Sm at 4.35 Å
Te ×4; neighbours 4 Te at 3.08 Å, 2 Sm at 3.30 Å
Te ×4; neighbours 4 Te at 3.08 Å, 2 Sm at 3.30 Å
Te ×4; neighbours 4 Te at 3.08 Å, 4 Sm at 3.32 Å
Te ×4; neighbours 5 Sm at 3.19–3.25 Å
Te ×4; neighbours 5 Sm at 3.17–3.21 Å
Volume 206.1 Å³ per formula unit, formation energy -1.268 eV/atom

---

### Sm3TlTe6
Space group Cm (No. 8), 20 atoms in the conventional cell
Cell: a = 25.087 Å, b = 4.404 Å, c = 6.307 Å, β = 104.38 °
Sm ×2; neighbours 8 Te at 3.14–3.38 Å, 6 Sm at 4.40–4.79 Å
Sm ×2; neighbours 6 Te at 2.96–3.29 Å, 6 Sm at 4.40 Å
Sm ×2; neighbours 6 Te at 3.01–3.17 Å, 10 Sm at 4.40–4.79 Å
Tl ×2; neighbours 4 Te at 3.25–3.52 Å
Te ×2; neighbours 1 Te at 2.76 Å, 2 Sm at 3.14 Å
Te ×2; neighbours 4 Sm at 3.01–3.26 Å
Te ×2; neighbours 2 Sm at 2.96 Å, 2 Tl at 3.25–3.27 Å
Te ×2; neighbours 6 Sm at 3.17–3.38 Å
Te ×2; neighbours 4 Sm at 3.12–3.15 Å, 2 Tl at 3.52 Å
Te ×2; neighbours 1 Te at 2.76 Å, 2 Sm at 3.16 Å
Volume 337.5 Å³ per formula unit, formation energy -1.242 eV/atom